Relaxed crystal structure (computed, ±0.03 eV/atom)

### CsAg3Gd2Se5
Space group Cmcm (No. 63), 44 atoms in the conventional cell
Cell: a = 4.276 Å, b = 15.378 Å, c = 17.388 Å
Cs ×4; neighbours 8 Se at 3.56–3.72 Å
Gd ×8; neighbours 6 Se at 2.86–2.93 Å
Ag ×4; neighbours 4 Se at 2.61–2.69 Å
Ag ×8; neighbours 4 Se at 2.66–2.74 Å
Se ×8; neighbours 3 Ag at 2.66–2.74 Å, 2 Gd at 2.90 Å, 2 Cs at 3.72 Å
Se ×4; neighbours 2 Ag at 2.61 Å, 2 Gd at 2.86 Å, 2 Cs at 3.56 Å
Se ×8; neighbours 2 Ag at 2.66 Å, 3 Gd at 2.89–2.93 Å, 1 Cs at 3.62 Å
Volume 285.9 Å³ per formula unit, formation energy -1.317 eV/atom

---

Relaxed crystal structure (±0.7 kcal/mol per atom)

### CsHo2Ag3Te5
Space group Cmcm (No. 63), 44 atoms in the conventional cell
Cell: a = 4.499 Å, b = 16.160 Å, c = 18.293 Å
Cs ×4; neighbours 8 Te at 3.76–3.83 Å, 7 Ag at 4.15–4.59 Å, 2 Cs at 4.50 Å, 6 Ho at 4.92–5.44 Å
Ho ×8; neighbours 6 Te at 3.03–3.10 Å, 5 Ag at 3.66–3.80 Å, 4 Ho at 4.50–4.53 Å, 3 Cs at 4.92–5.44 Å
Ag ×4; neighbours 4 Te at 2.75–2.85 Å, 4 Ho at 3.66 Å, 3 Cs at 4.15–4.59 Å
Ag ×8; neighbours 4 Te at 2.81–2.83 Å, 1 Ag at 2.97 Å, 3 Ho at 3.72–3.80 Å, 2 Cs at 4.54 Å
Te ×8; neighbours 3 Ag at 2.83–2.85 Å, 2 Ho at 3.08 Å, 2 Cs at 3.83 Å
Te ×8; neighbours 2 Ag at 2.81 Å, 3 Ho at 3.05–3.10 Å, 1 Cs at 3.81 Å
Te ×4; neighbours 2 Ag at 2.75 Å, 2 Ho at 3.03 Å, 2 Cs at 3.76 Å
Volume 332.5 Å³ per formula unit, formation energy -268 kcal/mol